## Mixtures of solids and their lowest-energy products at 0 K (computed, machine-learned potential)

Al2Se3 + Lu2Se3: no products of lower energy found
AcCl3 + Pr: no products of lower energy found
TlI3 + SnI4: no products of lower energy found